## K2TlAgQ6, Q = F, Cl and I, space group Fm-3m (No. 225) (calculated, ±3 kJ/mol per atom)

compound,a (Å),shortest distance from Q (Å),formation energy from the elements (kJ/mol)
K2TlAgF6,8.944,2.12,-2103
K2TlAgCl6,10.351,2.54,-1307
K2TlAgI6,11.702,2.91,-743

* * *

## Crystal structure (±0.03 eV/atom)

### TlAlS2
Space group C2/c (No. 15), 64 atoms in the conventional cell
Cell: a = 10.221 Å, b = 10.218 Å, c = 15.070 Å, β = 99.75 °
Al ×8 at 0.6451 0.0632 0.8381; neighbours 4 S at 2.24 Å
Al ×8 at 0.6022 0.3103 0.6633; neighbours 4 S at 2.24 Å
Tl ×8 at 0.2829 0.9370 0.8853; neighbours 6 S at 3.23–3.34 Å
Tl ×8 at 0.4621 0.6889 0.6108; neighbours 7 S at 3.24–3.59 Å
S ×8 at 0.7545 0.1874 0.7515; neighbours 2 Al at 2.25 Å, 4 Tl at 3.23–3.27 Å
S ×4 at 0.5000 0.9331 0.7500; neighbours 2 Al at 2.25 Å, 4 Tl at 3.24–3.26 Å
S ×4 at 0.5000 0.4415 0.7500; neighbours 2 Al at 2.25 Å, 4 Tl at 3.24–3.27 Å
S ×8 at 0.2076 0.9347 0.5746; neighbours 2 Al at 2.25 Å, 3 Tl at 3.28–3.59 Å
S ×8 at 0.5434 0.1869 0.9289; neighbours 2 Al at 2.24 Å, 2 Tl at 3.25–3.30 Å
Volume 97.0 Å³ per formula unit, formation energy −1.030 eV/atom

* * *

## Polymorphs of TlAlSiO4 (±5 kJ/mol)

1) Pnma, 103.9 Å³ per formula unit, energy above the lowest 0.0 kJ/mol
   Al: 4 O at 1.71–1.76 Å
   Tl: 4 O at 2.77–2.81 Å
   Si: 4 O at 1.59–1.64 Å
   O: 1 Si at 1.59–1.64 Å, 1 Al at 1.71–1.76 Å, 0 to 2 Tl at 2.77–2.81 Å
2) R3c, 119.1 Å³ per formula unit, energy above the lowest 10.7 kJ/mol
   Al: 4 O at 1.72–1.75 Å
   Tl: 4 O at 2.58–3.12 Å
   Si: 4 O at 1.60–1.63 Å
   O: 1 Si at 1.60–1.63 Å, 1 Al at 1.72–1.75 Å, 1 Tl at 2.58–3.12 Å
3) P-1, 110.9 Å³ per formula unit, energy above the lowest 297.9 kJ/mol
   Al: 4 O at 1.78–1.93 Å
   Tl: 3 to 5 O at 2.10–3.12 Å
   Si: 4 O at 1.57–1.70 Å
   O: 1 Si at 1.57–1.70 Å, 0 to 2 Al at 1.78–1.93 Å, 0 to 2 Tl at 2.10–3.12 Å
4) Pnma, 87.4 Å³ per formula unit, energy above the lowest 256.9 kJ/mol
   Al: 5 O at 1.78–1.96 Å
   Tl: 9 O at 2.27–3.07 Å
   Si: 4 O at 1.55–1.72 Å
   O: 1 Si at 1.55–1.72 Å, 0 to 2 Al at 1.78–1.96 Å, 1 to 3 Tl at 2.27–3.07 Å

* * *

## Polymorphs of Tl4CaAl4O12 (±14 kJ/mol)

a) P1, 284.2 Å³ per formula unit, energy above the lowest 50.8 kJ/mol; a = 5.649 Å, b = 5.833 Å, c = 8.781 Å, α = 83.3 °, β = 81.7 °, γ = 87.0 °
   Ca: 5 O at 2.31–2.45 Å
   Al: 4 to 5 O at 1.74–1.96 Å
   Tl: 4 to 6 O at 2.06–2.57 Å
   O: 1 to 2 Al at 1.74–1.96 Å, 0 to 3 Tl at 2.06–2.57 Å, 0 to 1 Ca at 2.31–2.45 Å
b) Pm, 267.0 Å³ per formula unit, energy above the lowest 0.0 kJ/mol; a = 5.107 Å, b = 6.342 Å, c = 8.512 Å, β = 104.5 °
   Ca: 8 O at 2.30–3.06 Å
   Al: 4 to 5 O at 1.75–1.95 Å
   Tl: 5 to 7 O at 2.18–2.96 Å, 0 to 1 Tl at 2.76 Å
   O: 1 to 2 Al at 1.75–1.95 Å, 1 to 3 Tl at 2.18–2.96 Å, 0 to 1 Ca at 2.30–3.06 Å

* * *

## Polymorphs of TlBa2Co2AlO7 (±7 meV/atom)

1) P2, 187.7 Å³ per formula unit, relative energy 0 meV/atom
   Ba: 9 O at 2.58–3.24 Å
   Al: 4 O at 1.74–1.81 Å
   Tl: 4 O at 2.09–2.28 Å
   Co: 6 O at 1.95–2.45 Å
   O: 1 Tl at 2.09 Å, 1 Co at 2.21 Å, 4 Ba at 2.77–3.08 Å
   O: 1 Al at 1.74 Å, 2 Co at 1.95–2.33 Å, 2 Ba at 2.67–2.75 Å
   O: 1 Al at 1.81 Å, 3 Co at 1.98–2.45 Å, 2 Ba at 2.78–3.24 Å
   O: 2 Tl at 2.28 Å, 2 Ba at 2.58 Å
2) P2, 187.2 Å³ per formula unit, relative energy 0 meV/atom
   Ba: 9 O at 2.58–3.22 Å
   Al: 4 O at 1.74–1.81 Å
   Tl: 4 O at 2.09–2.28 Å
   Co: 6 O at 1.95–2.45 Å
   O: 1 Tl at 2.09 Å, 1 Co at 2.21 Å, 4 Ba at 2.77–3.07 Å
   O: 1 Al at 1.74 Å, 2 Co at 1.95–2.30 Å, 2 Ba at 2.68–2.75 Å
   O: 1 Al at 1.81 Å, 3 Co at 1.98–2.45 Å, 2 Ba at 2.79–3.22 Å
   O: 2 Tl at 2.28 Å, 2 Ba at 2.58 Å

* * *

## K2TlAlR6, R = F, Br and I, space group Fm-3m (No. 225) (±0.03 eV/atom)

| compound | a (Å) | volume per formula unit (Å³) | R–Al distance (Å) | formation energy from the elements (eV/atom) |
| --- | --- | --- | --- | --- |
| K2TlAlF6 | 8.753 | 167.7 | 1.80 | -3.125 |
| K2TlAlBr6 | 11.080 | 340.0 | 2.48 | -1.418 |
| K2TlAlI6 | 11.892 | 420.5 | 2.73 | -1.004 |

* * *

## Polymorphs of TlAlF4 (±0.9 kcal/mol)

A) C2/c, 80.8 Å³ per formula unit, relative energy 0.0 kcal/mol
   Al: 6 F at 1.76–1.83 Å
   Tl: 6 F at 2.66–2.95 Å
   F: 1 Al at 1.76 Å, 3 Tl at 2.66–2.95 Å
   F: 2 Al at 1.83 Å

B) I4/mcm, 81.5 Å³ per formula unit, relative energy 0.5 kcal/mol
   Al: 6 F at 1.76–1.82 Å
   Tl: 8 F at 2.90 Å
   F: 1 Al at 1.76 Å, 4 Tl at 2.90 Å
   F: 2 Al at 1.82 Å

C) P4/mmm, 82.9 Å³ per formula unit, relative energy 0.9 kcal/mol
   Al: 6 F at 1.76–1.81 Å
   Tl: 8 F at 2.92 Å
   F: 1 Al at 1.76 Å, 4 Tl at 2.92 Å
   F: 2 Al at 1.81 Å

* * *

## Crystal structures (±1.2 kcal/mol per atom)

TlMgH12AsO10
Space group Pmn2_1 (No. 31), 50 atoms in the conventional cell
Cell: a = 6.983 Å, b = 6.171 Å, c = 11.296 Å
Mg ×2 at 0.5000 0.8764 0.1195; neighbours 6 O at 2.06–2.12 Å
Tl ×2 at 0.5000 0.8581 0.7724; neighbours 5 O at 2.83–3.01 Å
As ×2 at 0.5000 0.4945 0.4913; neighbours 4 O at 1.68 Å
H ×4 at 0.6832 0.1107 0.4739; neighbours 1 O at 0.99 Å
H ×4 at 0.1133 0.5001 0.5034; neighbours 1 O at 0.99 Å
H ×4 at 0.1802 0.6841 0.1930; neighbours 1 O at 0.99 Å
H ×4 at 0.2970 0.7180 0.3098; neighbours 1 O at 0.99 Å
H ×4 at 0.7393 0.1268 0.9871; neighbours 1 O at 0.99 Å
H ×2 at 0.0000 0.7835 0.7814; neighbours 1 O at 0.99 Å
H ×2 at 0.0000 0.6777 0.6540; neighbours 1 O at 0.97 Å
O ×4 at 0.2784 0.7789 0.2295; neighbours 2 H at 0.99 Å, 1 Mg at 2.07 Å, 1 Tl at 3.01 Å
O ×4 at 0.2022 0.0263 0.4980; neighbours 2 H at 0.99 Å, 1 Mg at 2.06 Å, 1 Tl at 3.00 Å
O ×2 at 0.0000 0.8154 0.6955; neighbours 2 H at 0.97–0.99 Å, 1 Mg at 2.09 Å
O ×4 at 0.1990 0.3751 0.9468; neighbours 1 As at 1.68 Å
O ×2 at 0.0000 0.5308 0.1395; neighbours 1 As at 1.68 Å, 1 Tl at 2.83 Å
O ×2 at 0.0000 0.7535 0.9278; neighbours 1 As at 1.69 Å
O ×2 at 0.0000 0.4373 0.5438; neighbours 2 H at 0.99 Å, 1 Mg at 2.12 Å
Volume 243.4 Å³ per formula unit, formation energy -779 kcal/mol

Ce2PdGa10
Space group I4/mmm (No. 139), 26 atoms in the conventional cell
Cell: a = 4.348 Å, c = 26.130 Å
Ce ×4 at 0.5000 0.5000 0.1446; neighbours 16 Ga at 3.24–3.51 Å, 1 Pd at 3.78 Å, 4 Ce at 4.35 Å
Ga ×4 at 0.5000 0.5000 0.3030; neighbours 5 Ga at 2.40–2.58 Å, 4 Ce at 3.37 Å
Ga ×4 at 0.5000 0.5000 0.3948; neighbours 5 Ga at 2.40–2.59 Å, 4 Ce at 3.24 Å
Ga ×4 at 0.5000 0.0000 0.2500; neighbours 4 Ga at 2.58 Å, 4 Ce at 3.51 Å
Ga ×8 at 0.0000 0.5000 0.4488; neighbours 2 Pd at 2.55 Å, 3 Ga at 2.59–2.68 Å, 2 Ce at 3.27 Å
Pd ×2 at 0.0000 0.0000 0.5000; neighbours 8 Ga at 2.55 Å, 2 Ce at 3.78 Å
Volume 247.0 Å³ per formula unit, formation energy -174 kcal/mol